Relaxed crystal structure (calculated, ±0.03 eV per atom)

Mg2Sc3WS8
Space group R-3m (No. 166), 42 atoms in the conventional cell
Cell: a = 7.481 Å, c = 18.078 Å
Mg ×6; neighbours 4 S at 2.40–2.44 Å
Sc ×9; neighbours 6 S at 2.55–2.57 Å
W ×3; neighbours 6 S at 2.51 Å
S ×18; neighbours 1 Mg at 2.44 Å, 1 W at 2.51 Å, 2 Sc at 2.57 Å
S ×6; neighbours 1 Mg at 2.40 Å, 3 Sc at 2.55 Å
Volume 292.1 Å³ per formula unit, formation energy -23.81 eV per formula unit
Same arrangement of atoms: Mg2Co3VS8, Li2Ti3NbO8, Mg2FeTi3S8, Mg2YTi3S8

* * *

Relaxed crystal structures (±0.7 kcal/mol per atom)

### MgY6Si2S14
Space group P3 (No. 143), 23 atoms in the conventional cell
Cell: a = 9.827 Å, c = 5.573 Å
Y ×3 at 0.6417 0.7687 0.7517; neighbours 8 S at 2.75–3.07 Å
Y ×3 at 0.3575 0.2302 0.2450; neighbours 8 S at 2.73–3.02 Å
Mg ×1 at 0.0000 0.0000 0.5179; neighbours 6 S at 2.55 Å
Si ×1 at 0.3333 0.6667 0.1652; neighbours 4 S at 2.08–2.13 Å
Si ×1 at 0.6667 0.3333 0.6567; neighbours 4 S at 2.09–2.13 Å
S ×1 at 0.3333 0.6667 0.5386; neighbours 1 Si at 2.08 Å, 3 Y at 2.93 Å
S ×1 at 0.6667 0.3333 0.0310; neighbours 1 Si at 2.09 Å, 3 Y at 2.93 Å
S ×3 at 0.7486 0.8396 0.2771; neighbours 1 Mg at 2.55 Å, 4 Y at 2.73–3.07 Å
S ×3 at 0.2515 0.1626 0.7615; neighbours 1 Mg at 2.56 Å, 4 Y at 2.75–3.02 Å
S ×3 at 0.4792 0.8935 0.0144; neighbours 1 Si at 2.13 Å, 3 Y at 2.76–2.92 Å
S ×3 at 0.5208 0.1062 0.5084; neighbours 1 Si at 2.13 Å, 3 Y at 2.77–2.94 Å
Volume 466.1 Å³ per formula unit, formation energy -1050 kcal/mol

### MgSm2S4
Space group Pca2_1 (No. 29), 56 atoms in the conventional cell
Cell: a = 12.767 Å, b = 7.647 Å, c = 12.764 Å
Sm ×4 at 0.3906 0.1184 0.3152; neighbours 6 S at 2.71–2.78 Å
Sm ×4 at 0.3723 0.6190 0.6742; neighbours 6 S at 2.70–2.79 Å
Sm ×4 at 0.3662 0.3751 0.0071; neighbours 7 S at 2.75–3.02 Å
Sm ×4 at 0.3646 0.8750 0.0081; neighbours 7 S at 2.75–3.04 Å
Mg ×4 at 0.3930 0.6247 0.3085; neighbours 6 S at 2.52–2.76 Å
Mg ×4 at 0.3744 0.1264 0.6791; neighbours 6 S at 2.52–2.71 Å
S ×4 at 0.4885 0.1202 0.1212; neighbours 1 Mg at 2.68 Å, 4 Sm at 2.76–2.89 Å
S ×4 at 0.4689 0.6210 0.8702; neighbours 1 Mg at 2.69 Å, 4 Sm at 2.77–2.94 Å
S ×4 at 0.4795 0.6313 0.1310; neighbours 2 Mg at 2.52–2.70 Å, 3 Sm at 2.75–2.90 Å
S ×4 at 0.4572 0.1306 0.8610; neighbours 2 Mg at 2.55–2.76 Å, 3 Sm at 2.78–2.96 Å
S ×4 at 0.2891 0.1260 0.5013; neighbours 1 Mg at 2.52 Å, 3 Sm at 2.71–2.75 Å
S ×4 at 0.2892 0.6244 0.4774; neighbours 1 Mg at 2.53 Å, 3 Sm at 2.73–2.78 Å
S ×4 at 0.2667 0.8737 0.2248; neighbours 2 Mg at 2.71 Å, 3 Sm at 2.71–3.04 Å
S ×4 at 0.2701 0.3718 0.2237; neighbours 2 Mg at 2.69–2.72 Å, 3 Sm at 2.70–3.02 Å
Volume 155.8 Å³ per formula unit, formation energy -348 kcal/mol

### MgSm2S4
Space group P-1 (No. 2), 28 atoms in the conventional cell
Cell: a = 7.344 Å, b = 8.903 Å, c = 11.733 Å, α = 100.50 °, β = 97.09 °, γ = 91.91 °
Sm ×2 at 0.8656 0.2964 0.6533; neighbours 5 S at 2.61–2.89 Å
Sm ×2 at 0.7515 0.1256 0.9933; neighbours 6 S at 2.76–2.90 Å
Sm ×2 at 0.6242 0.4379 0.3306; neighbours 5 S at 2.60–3.08 Å
Sm ×2 at 0.6412 0.9740 0.3560; neighbours 5 S at 2.59–2.90 Å
Mg ×2 at 0.8646 0.7933 0.6889; neighbours 4 S at 2.38–2.49 Å
Mg ×2 at 0.7587 0.5930 0.9882; neighbours 5 S at 2.56–2.73 Å
S ×2 at 0.9020 0.3560 0.8841; neighbours 2 Mg at 2.56–2.72 Å, 2 Sm at 2.64–2.87 Å
S ×2 at 0.8814 0.8318 0.8960; neighbours 2 Mg at 2.38–2.73 Å, 2 Sm at 2.83–2.90 Å
S ×2 at 0.8520 0.2334 0.4017; neighbours 1 Mg at 2.45 Å, 3 Sm at 2.67–2.89 Å
S ×2 at 0.7810 0.7094 0.3541; neighbours 3 Sm at 2.60 Å
S ×2 at 0.7135 0.0049 0.6085; neighbours 1 Mg at 2.49 Å, 3 Sm at 2.70–2.90 Å
S ×2 at 0.7057 0.5460 0.5977; neighbours 1 Mg at 2.45 Å, 3 Sm at 2.66–3.08 Å
S ×2 at 0.5951 0.9508 0.1311; neighbours 3 Sm at 2.59–2.77 Å
S ×2 at 0.5889 0.3958 0.0993; neighbours 2 Mg at 2.64–2.73 Å, 2 Sm at 2.65–2.87 Å
Volume 186.8 Å³ per formula unit, formation energy -313 kcal/mol

### Mg2SmTi3S8
Space group R-3m (No. 166), 42 atoms in the conventional cell
Cell: a = 7.341 Å, c = 18.864 Å
Sm ×3 at 0.6667 0.3333 0.8333; neighbours 6 S at 2.72 Å
Mg ×6 at 0.0000 0.0000 0.8717; neighbours 4 S at 2.42–2.46 Å
Ti ×9 at 0.5000 0.0000 0.0000; neighbours 6 S at 2.49–2.54 Å
S ×6 at 0.0000 0.0000 0.7411; neighbours 1 Mg at 2.46 Å, 3 Ti at 2.54 Å
S ×18 at 0.5049 0.0098 0.7389; neighbours 1 Mg at 2.42 Å, 2 Ti at 2.49 Å, 1 Sm at 2.72 Å
Volume 293.5 Å³ per formula unit, formation energy -535 kcal/mol